## Relaxed crystal structures (calculated, machine-learned potential, ±5 kJ/mol per atom)

### U7Te24O70
Space group R-3 (No. 148), 303 atoms in the conventional cell
Cell: a = 16.017 Å, c = 19.561 Å
U ×9 at 0.3333 0.1667 0.1667; neighbours 8 O at 1.79–2.50 Å
U ×3 at 0.6667 0.3333 0.8333; neighbours 8 O at 1.80–2.43 Å
U ×9 at 0.5000 0.0000 0.0000; neighbours 8 O at 1.79–2.44 Å
Te ×18 at 0.5787 0.3986 0.1363; neighbours 4 O at 1.87–2.15 Å
Te ×18 at 0.2214 0.2145 0.9827; neighbours 4 O at 1.86–2.31 Å
Te ×18 at 0.7471 0.5397 0.9878; neighbours 4 O at 1.88–2.21 Å
Te ×18 at 0.6162 0.5442 0.8310; neighbours 5 O at 1.88–2.41 Å
O ×18 at 0.7795 0.6456 0.0450; neighbours 2 Te at 1.88–2.31 Å, 1 U at 2.50 Å
O ×18 at 0.5450 0.6879 0.7761; neighbours 1 Te at 1.86 Å, 1 U at 2.44 Å
O ×18 at 0.9014 0.8251 0.9774; neighbours 2 Te at 1.91–1.95 Å
O ×18 at 0.7260 0.7698 0.8619; neighbours 1 U at 1.79 Å
O ×18 at 0.4377 0.3780 0.9698; neighbours 1 U at 1.79 Å
O ×18 at 0.5076 0.5380 0.8793; neighbours 2 Te at 1.94–2.11 Å, 1 U at 2.43 Å
O ×18 at 0.4794 0.2801 0.1053; neighbours 1 Te at 1.87 Å, 1 U at 2.44 Å
O ×18 at 0.6124 0.4536 0.0464; neighbours 2 Te at 1.92–2.21 Å, 1 U at 2.44 Å
O ×18 at 0.6482 0.5506 0.9407; neighbours 2 Te at 1.92–2.20 Å, 1 U at 2.39 Å
O ×6 at 0.6667 0.3333 0.1229; neighbours 3 Te at 2.15 Å
O ×18 at 0.3610 0.2016 0.9208; neighbours 2 Te at 2.01–2.03 Å
O ×18 at 0.5704 0.4115 0.8396; neighbours 2 Te at 1.88–2.41 Å, 1 U at 2.43 Å
O ×6 at 0.6667 0.3333 0.9254; neighbours 1 U at 1.80 Å
Volume 1448.7 Å³ per formula unit, formation energy -16678 kJ/mol

---

### CdHgO2
Space group C2/m (No. 12), 8 atoms in the conventional cell
Cell: a = 5.919 Å, b = 3.438 Å, c = 5.884 Å, β = 90.26 °
Cd ×2 at 0.5000 0.5000 0.0000; neighbours 6 O at 2.30–2.33 Å
Hg ×2 at 0.5000 0.0000 0.5000; neighbours 2 O at 1.99 Å
O ×4 at 0.6607 0.0000 0.7973; neighbours 1 Hg at 1.99 Å, 3 Cd at 2.30–2.33 Å
Volume 59.9 Å³ per formula unit, formation energy -349 kJ/mol

---

### RhNiBi6
Space group Pmc2_1 (No. 26), 16 atoms in the conventional cell
Cell: a = 4.118 Å, b = 11.349 Å, c = 8.889 Å
Ni ×2 at 0.0000 0.7728 0.3999; neighbours 7 Bi at 2.69–2.91 Å, 2 Rh at 2.72 Å
Bi ×2 at 0.0000 0.4329 0.0922; neighbours 2 Rh at 2.77 Å, 1 Ni at 2.89 Å, 7 Bi at 3.42–3.62 Å
Bi ×2 at 0.5000 0.0694 0.9102; neighbours 2 Ni at 2.73 Å, 1 Rh at 2.79 Å, 7 Bi at 3.43–3.61 Å
Bi ×2 at 0.0000 0.1378 0.2062; neighbours 2 Rh at 2.74 Å, 1 Ni at 2.91 Å, 9 Bi at 3.40–3.62 Å
Bi ×2 at 0.5000 0.3606 0.7995; neighbours 2 Ni at 2.71 Å, 1 Rh at 2.80 Å, 9 Bi at 3.41–3.66 Å
Bi ×2 at 0.0000 0.8473 0.1125; neighbours 1 Ni at 2.69 Å, 8 Bi at 3.40–3.62 Å
Bi ×2 at 0.5000 0.6528 0.8876; neighbours 1 Rh at 2.77 Å, 8 Bi at 3.41–3.66 Å
Rh ×2 at 0.5000 0.7300 0.5919; neighbours 2 Ni at 2.72 Å, 7 Bi at 2.74–2.80 Å
Volume 207.8 Å³ per formula unit, formation energy -52 kJ/mol

---

### LaNiSb2
Space group P4/nmm (No. 129), 8 atoms in the conventional cell, origin choice 2
Cell: a = 4.370 Å, c = 10.005 Å
La ×2 at 0.2500 0.2500 0.7432
Ni ×2 at 0.7500 0.2500 0.5000
Sb ×2 at 0.7500 0.2500 0.0000
Sb ×2 at 0.2500 0.2500 0.3694
Volume 95.5 Å³ per formula unit, formation energy -348 kJ/mol

### Sr3Ir4Ga4
Space group I-43m (No. 217), 22 atoms in the conventional cell
Cell: a = 7.728 Å
Sr ×6 at 0.0000 0.0000 0.5000
Ga ×8 at 0.3077 0.6923 0.3077
Ir ×8 at 0.1270 0.8730 0.1270
Volume 230.7 Å³ per formula unit, formation energy -559 kJ/mol

### NiH16C4N8S4Cl2
Space group I4 (No. 79), 70 atoms in the conventional cell
Cell: a = 9.526 Å, c = 8.882 Å
Ni ×2 at 0.0000 0.0000 0.9994
H ×8 at 0.6525 0.0133 0.4652
H ×8 at 0.7796 0.9994 0.6057
H ×8 at 0.7872 0.8009 0.7574
H ×8 at 0.6730 0.6625 0.7181
C ×8 at 0.6542 0.8281 0.5778
S ×8 at 0.5261 0.7548 0.4669
N ×8 at 0.7002 0.9562 0.5458
N ×8 at 0.7096 0.7596 0.6933
Cl ×2 at 0.0000 0.0000 0.2682
Cl ×2 at 0.0000 0.0000 0.7183
Volume 403.0 Å³ per formula unit, formation energy -951 kJ/mol

### Os3F
Space group Fm-3m (No. 225), 16 atoms in the conventional cell
Cell: a = 5.954 Å
Os ×8 at 0.7500 0.7500 0.2500
Os ×4 at 0.0000 0.0000 0.0000
F ×4 at 0.0000 0.5000 0.0000
Volume 52.8 Å³ per formula unit, formation energy 239 kJ/mol

### SnTe3
Space group Fm-3m (No. 225), 16 atoms in the conventional cell
Cell: a = 7.591 Å
Sn ×4 at 0.0000 0.0000 0.0000
Te ×8 at 0.2500 0.7500 0.7500
Te ×4 at 0.0000 0.5000 0.0000
Volume 109.3 Å³ per formula unit, formation energy 54 kJ/mol

### MgLa2Fe2Mo2O12
Space group P1 (No. 1), 19 atoms in the conventional cell
Cell: a = 5.388 Å, b = 5.476 Å, c = 7.731 Å, α = 90.08 °, β = 90.39 °, γ = 91.24 °
La ×1 at 0.0032 0.9618 0.7536
La ×1 at 0.5108 0.5435 0.2487
Mg ×1 at 0.0001 0.0471 0.2635
Fe ×1 at 0.0034 0.4996 0.9982
Fe ×1 at 0.5008 0.0065 0.5013
Mo ×1 at 0.0094 0.4907 0.5073
Mo ×1 at 0.4943 0.0122 0.9954
O ×1 at 0.3874 0.9894 0.2454
O ×1 at 0.7996 0.8154 0.0592
O ×1 at 0.8152 0.7934 0.4448
O ×1 at 0.2957 0.7235 0.9673
O ×1 at 0.2887 0.6974 0.5265
O ×1 at 0.9314 0.5082 0.7417
O ×1 at 0.0750 0.4491 0.2538
O ×1 at 0.7230 0.2823 0.4494
O ×1 at 0.7111 0.2799 0.0441
O ×1 at 0.1923 0.1956 0.5300
O ×1 at 0.2147 0.2097 0.9643
O ×1 at 0.5648 0.0067 0.7550
Volume 228.0 Å³ per formula unit, formation energy -4517 kJ/mol

### K5AgN2O2
Space group P2_12_12 (No. 18), 20 atoms in the conventional cell
Cell: a = 6.732 Å, b = 13.874 Å, c = 5.193 Å
K ×4 at 0.6498 0.2205 0.5312
K ×4 at 0.7923 0.3721 0.9955
K ×2 at 0.0000 0.0000 0.4350
Ag ×2 at 0.0000 0.5000 0.4902
N ×4 at 0.3609 0.3353 0.9482
O ×4 at 0.8178 0.3849 0.4923
Volume 242.5 Å³ per formula unit, formation energy -55 kJ/mol

### KNaPb8As6O24
Space group P3 (No. 143), 40 atoms in the conventional cell
Cell: a = 10.002 Å, c = 7.297 Å
K ×1 at 0.0000 0.0000 0.5233
Na ×1 at 0.6667 0.3333 0.9957
As ×3 at 0.9344 0.2893 0.2395
As ×3 at 0.7262 0.0488 0.7559
Pb ×3 at 0.3363 0.9204 0.7524
Pb ×3 at 0.3328 0.4082 0.2393
Pb ×1 at 0.0000 0.0000 0.0231
Pb ×1 at 0.6667 0.3333 0.5188
O ×3 at 0.8185 0.8380 0.2445
O ×3 at 0.8510 0.4832 0.7579
O ×3 at 0.0569 0.7499 0.5658
O ×3 at 0.5722 0.5891 0.0767
O ×3 at 0.6142 0.5714 0.4371
O ×3 at 0.0821 0.7498 0.9283
O ×3 at 0.7422 0.1809 0.1981
O ×3 at 0.9192 0.1664 0.7840
Volume 632.2 Å³ per formula unit, formation energy -5973 kJ/mol